# Relaxed crystal structures (computed, ±3 kJ/mol per atom)

Li4V3P8O29
Space group Cc (No. 9), 176 atoms in the conventional cell
Cell: a = 16.408 Å, b = 9.644 Å, c = 13.831 Å, β = 94.46 °
Li ×4 at 0.1227 0.2614 0.5594; neighbours 5 O at 1.91–2.26 Å
Li ×4 at 0.0347 0.2582 0.0691; neighbours 4 O at 1.89–2.01 Å
Li ×4 at 0.8823 0.2441 0.9399; neighbours 5 O at 1.86–2.44 Å
Li ×4 at 0.0143 0.9376 0.0011; neighbours 4 O at 1.87–2.08 Å
V ×4 at 0.9960 0.4135 0.2561; neighbours 6 O at 1.75–2.03 Å
V ×4 at 0.7827 0.2353 0.7270; neighbours 6 O at 1.75–1.98 Å
V ×4 at 0.2199 0.7596 0.2692; neighbours 6 O at 1.84–2.00 Å
P ×4 at 0.3625 0.4628 0.8288; neighbours 4 O at 1.46–1.61 Å
P ×4 at 0.1257 0.1894 0.3503; neighbours 4 O at 1.47–1.58 Å
P ×4 at 0.1536 0.4913 0.1331; neighbours 4 O at 1.47–1.61 Å
P ×4 at 0.0463 0.2919 0.8479; neighbours 4 O at 1.48–1.59 Å
P ×4 at 0.9574 0.2882 0.6564; neighbours 4 O at 1.47–1.60 Å
P ×4 at 0.8734 0.1911 0.1482; neighbours 4 O at 1.47–1.58 Å
P ×4 at 0.8391 0.4983 0.3664; neighbours 4 O at 1.47–1.61 Å
P ×4 at 0.6391 0.4619 0.6708; neighbours 4 O at 1.48–1.60 Å
O ×4 at 0.8632 0.8611 0.5484; neighbours 1 P at 1.47 Å, 1 Li at 1.86 Å
O ×4 at 0.3388 0.3811 0.3219; neighbours 1 P at 1.56 Å, 1 V at 1.91 Å, 1 Li at 2.11 Å
O ×4 at 0.2866 0.3735 0.8387; neighbours 1 P at 1.53 Å, 1 V at 1.90 Å
O ×4 at 0.2353 0.4047 0.1645; neighbours 1 P at 1.61 Å, 1 V at 1.75 Å
O ×4 at 0.2016 0.2649 0.3256; neighbours 1 P at 1.51 Å, 1 V at 1.98 Å
O ×4 at 0.0726 0.0734 0.0959; neighbours 1 P at 1.48 Å, 2 Li at 1.91–2.04 Å
O ×4 at 0.1333 0.2365 0.8501; neighbours 1 P at 1.52 Å, 1 V at 1.88 Å
O ×4 at 0.1587 0.3792 0.6970; neighbours 1 P at 1.53 Å, 1 V at 1.91 Å, 1 Li at 2.26 Å
O ×4 at 0.1485 0.5299 0.0298; neighbours 1 P at 1.47 Å, 1 Li at 2.10 Å
O ×4 at 0.0861 0.3953 0.1642; neighbours 1 P at 1.53 Å, 1 Li at 2.01 Å, 1 V at 2.03 Å
O ×4 at 0.0493 0.2851 0.3252; neighbours 1 P at 1.57 Å, 1 V at 1.76 Å
O ×4 at 0.9967 0.2246 0.7562; neighbours 2 P at 1.59 Å
O ×4 at 0.0037 0.2377 0.5764; neighbours 1 P at 1.47 Å, 2 Li at 2.00 Å
O ×4 at 0.0033 0.2583 0.9349; neighbours 1 P at 1.48 Å, 2 Li at 1.89–2.00 Å
O ×4 at 0.0485 0.4493 0.8269; neighbours 1 P at 1.55 Å, 1 V at 1.82 Å
O ×4 at 0.9491 0.2860 0.1630; neighbours 1 P at 1.54 Å, 1 V at 1.90 Å, 1 Li at 2.00 Å
O ×4 at 0.3898 0.5668 0.2217; neighbours 2 P at 1.58–1.61 Å
O ×4 at 0.4317 0.5596 0.4005; neighbours 1 P at 1.46 Å, 1 Li at 1.87 Å
O ×4 at 0.8678 0.2340 0.6488; neighbours 1 P at 1.56 Å, 1 V at 1.83 Å
O ×4 at 0.9553 0.4448 0.6710; neighbours 1 P at 1.52 Å, 1 V at 1.89 Å
O ×4 at 0.9111 0.4077 0.3246; neighbours 1 P at 1.61 Å, 1 V at 1.75 Å
O ×4 at 0.8364 0.3766 0.7957; neighbours 1 P at 1.55 Å, 1 V at 1.85 Å, 1 Li at 2.44 Å
O ×4 at 0.7998 0.2705 0.1831; neighbours 1 P at 1.54 Å, 1 V at 1.84 Å
O ×4 at 0.8616 0.4525 0.9654; neighbours 1 P at 1.47 Å, 1 Li at 2.07 Å
O ×4 at 0.7148 0.3659 0.6642; neighbours 1 P at 1.56 Å, 1 V at 1.85 Å
O ×4 at 0.7632 0.4114 0.3470; neighbours 1 P at 1.51 Å, 1 V at 1.92 Å
O ×4 at 0.6619 0.3863 0.1727; neighbours 1 P at 1.51 Å, 1 V at 2.00 Å, 1 Li at 2.18 Å
O ×4 at 0.1216 0.8604 0.9505; neighbours 1 P at 1.47 Å, 2 Li at 1.91–2.08 Å
O ×4 at 0.6095 0.4343 0.7766; neighbours 2 P at 1.58–1.60 Å
Volume 545.5 Å³ per formula unit, formation energy -10279 kJ/mol

Li7V4P6O24
Space group P1 (No. 1), 41 atoms in the conventional cell
Cell: a = 8.291 Å, b = 8.296 Å, c = 8.772 Å, α = 90.45 °, β = 117.42 °, γ = 119.53 °
Li ×1 at 0.4250 0.8401 0.6431; neighbours 4 O at 1.89–1.97 Å
Li ×1 at 0.8293 0.7446 0.2027; neighbours 5 O at 1.92–2.47 Å
Li ×1 at 0.0749 0.3454 0.1586; neighbours 3 O at 1.89–1.98 Å
Li ×1 at 0.8293 0.3437 0.4679; neighbours 5 O at 2.02–2.46 Å
Li ×1 at 0.9168 0.6433 0.8542; neighbours 4 O at 2.01–2.37 Å
Li ×1 at 0.1864 0.2619 0.7915; neighbours 4 O at 1.92–2.15 Å
Li ×1 at 0.4161 0.0735 0.1557; neighbours 4 O at 1.91–2.49 Å
V ×1 at 0.3024 0.6472 0.9331; neighbours 6 O at 1.95–2.12 Å
V ×1 at 0.7159 0.3665 0.0709; neighbours 6 O at 2.07–2.14 Å
V ×1 at 0.7057 0.8550 0.5422; neighbours 6 O at 1.98–2.03 Å
V ×1 at 0.3152 0.1620 0.4692; neighbours 6 O at 1.97–2.07 Å
P ×1 at 0.2192 0.7655 0.2636; neighbours 4 O at 1.51–1.55 Å
P ×1 at 0.2118 0.9534 0.7516; neighbours 4 O at 1.52 Å
P ×1 at 0.5208 0.5569 0.7582; neighbours 4 O at 1.53–1.54 Å
P ×1 at 0.4903 0.4583 0.2493; neighbours 4 O at 1.53–1.56 Å
P ×1 at 0.7993 0.0452 0.2605; neighbours 4 O at 1.52–1.54 Å
P ×1 at 0.8035 0.2545 0.7476; neighbours 4 O at 1.52–1.56 Å
O ×1 at 0.6004 0.8767 0.0885; neighbours 1 P at 1.53 Å, 1 V at 1.95 Å, 1 Li at 2.47 Å
O ×1 at 0.7387 0.0477 0.4018; neighbours 1 P at 1.54 Å, 1 V at 2.01 Å, 1 Li at 2.16 Å
O ×1 at 0.2902 0.9796 0.2973; neighbours 1 P at 1.55 Å, 1 Li at 1.91 Å, 1 V at 1.99 Å
O ×1 at 0.2025 0.7139 0.0861; neighbours 1 P at 1.54 Å, 1 V at 2.06 Å, 2 Li at 2.07–2.49 Å
O ×1 at 0.3857 0.7392 0.4163; neighbours 1 P at 1.53 Å, 1 Li at 1.97 Å, 1 V at 1.99 Å
O ×1 at 0.3503 0.4553 0.0539; neighbours 1 P at 1.56 Å, 1 V at 2.02 Å, 1 Li at 2.15 Å
O ×1 at 0.6694 0.6672 0.6876; neighbours 1 P at 1.53 Å, 1 Li at 2.01 Å, 1 V at 2.02 Å
O ×1 at 0.2870 0.9730 0.6187; neighbours 1 P at 1.53 Å, 1 Li at 1.89 Å, 1 V at 2.05 Å
O ×1 at 0.0026 0.6380 0.2503; neighbours 1 P at 1.51 Å, 1 Li at 1.93 Å, 1 V at 2.10 Å
O ×1 at 0.0273 0.9864 0.6875; neighbours 1 P at 1.53 Å, 1 Li at 1.92 Å, 1 V at 1.98 Å
O ×1 at 0.1318 0.7488 0.7731; neighbours 1 P at 1.54 Å, 1 V at 2.01 Å, 1 Li at 2.02 Å
O ×1 at 0.3482 0.3399 0.6482; neighbours 1 P at 1.54 Å, 1 V at 1.97 Å, 1 Li at 2.12 Å
O ×1 at 0.3945 0.6438 0.7572; neighbours 1 P at 1.53 Å, 1 Li at 1.89 Å, 1 V at 2.02 Å
O ×1 at 0.6064 0.3598 0.2508; neighbours 1 P at 1.53 Å, 2 Li at 1.97–2.02 Å, 1 V at 2.14 Å
O ×1 at 0.6669 0.6715 0.3627; neighbours 1 P at 1.53 Å, 1 V at 1.98 Å, 1 Li at 2.26 Å
O ×1 at 0.9859 0.0158 0.3226; neighbours 1 P at 1.53 Å, 1 Li at 1.92 Å, 1 V at 2.01 Å
O ×1 at 0.8699 0.2430 0.2302; neighbours 1 P at 1.52 Å, 2 Li at 1.89–2.46 Å, 1 V at 2.07 Å
O ×1 at 0.0164 0.3762 0.7449; neighbours 1 P at 1.56 Å, 2 Li at 1.96–2.12 Å, 1 V at 2.12 Å
O ×1 at 0.3312 0.3445 0.3099; neighbours 1 P at 1.53 Å, 1 Li at 1.92 Å, 1 V at 2.07 Å
O ×1 at 0.6708 0.5702 0.9502; neighbours 1 P at 1.53 Å, 2 Li at 2.03–2.37 Å, 1 V at 2.10 Å
O ×1 at 0.6400 0.2865 0.5971; neighbours 1 P at 1.54 Å, 1 V at 2.01 Å, 1 Li at 2.21 Å
O ×1 at 0.8504 0.3356 0.9292; neighbours 1 P at 1.52 Å, 1 Li at 1.98 Å, 1 V at 2.10 Å
O ×1 at 0.7273 0.0406 0.7137; neighbours 1 P at 1.53 Å, 1 Li at 1.97 Å, 1 V at 2.03 Å
O ×1 at 0.3987 0.1070 0.9342; neighbours 1 P at 1.52 Å, 1 Li at 1.91 Å, 1 V at 2.11 Å
Volume 443.9 Å³ per formula unit, formation energy -10346 kJ/mol